Crystal structures (computed, ±0.07 eV/atom)

### LiNiPO4
Space group P6_3 (No. 173), 42 atoms in the conventional cell
Cell: a = 8.254 Å, c = 7.232 Å
Li ×6 at 0.6809 0.6671 0.9074; neighbours 4 O at 1.90–2.00 Å
Ni ×2 at 0.6667 0.3333 0.7996; neighbours 6 O at 2.01–2.13 Å
Ni ×2 at 0.6667 0.3333 0.1951; neighbours 6 O at 2.03–2.15 Å
Ni ×2 at 0.0000 0.0000 0.6628; neighbours 3 O at 1.93 Å
P ×6 at 0.6801 0.6424 0.5024; neighbours 4 O at 1.52–1.55 Å
O ×6 at 0.9309 0.7901 0.9992; neighbours 1 P at 1.55 Å, 1 Li at 1.91 Å, 1 Ni at 1.93 Å
O ×6 at 0.7278 0.5787 0.6819; neighbours 1 P at 1.52 Å, 1 Li at 1.90 Å, 1 Ni at 2.01 Å
O ×6 at 0.7446 0.5715 0.3397; neighbours 1 P at 1.52 Å, 1 Li at 2.00 Å, 1 Ni at 2.03 Å
O ×6 at 0.5298 0.4173 0.9951; neighbours 1 P at 1.55 Å, 1 Li at 1.91 Å, 2 Ni at 2.13–2.15 Å
Volume 71.1 Å³ per formula unit, formation energy -2.234 eV/atom

### NaAlH22C10N2O12
Space group P1 (No. 1), 48 atoms in the conventional cell
Cell: a = 7.886 Å, b = 8.213 Å, c = 8.621 Å, α = 114.13 °, β = 90.62 °, γ = 109.50 °
Na ×1 at 0.0551 0.0843 0.0288; neighbours 5 O at 2.30–2.36 Å
Al ×1 at 0.4908 0.9314 0.4611; neighbours 6 O at 1.85–2.04 Å
H ×1 at 0.1497 0.3400 0.6311; neighbours 1 C at 1.08 Å
H ×1 at 0.3490 0.6973 0.9757; neighbours 1 C at 1.09 Å
H ×1 at 0.8428 0.1562 0.3816; neighbours 1 C at 1.10 Å
H ×1 at 0.2047 0.5569 0.3645; neighbours 1 C at 1.10 Å
H ×1 at 0.3345 0.0735 0.2565; neighbours 1 C at 1.09 Å
H ×1 at 0.6861 0.9095 0.7485; neighbours 1 C at 1.10 Å
H ×1 at 0.7565 0.3527 0.7264; neighbours 1 C at 1.09 Å
H ×1 at 0.2261 0.0482 0.6894; neighbours 1 C at 1.10 Å
H ×1 at 0.6755 0.6525 0.0424; neighbours 1 N at 1.02 Å
H ×1 at 0.8893 0.4736 0.4332; neighbours 1 C at 1.09 Å
H ×1 at 0.4987 0.3140 0.0671; neighbours 1 N at 1.02 Å
H ×1 at 0.8663 0.7551 0.1851; neighbours 1 N at 1.05 Å
H ×1 at 0.2609 0.5925 0.6601; neighbours 1 C at 1.08 Å
H ×1 at 0.4768 0.4989 0.7280; neighbours 1 O at 0.99 Å
H ×1 at 0.6568 0.6553 0.2333; neighbours 1 N at 1.04 Å
H ×1 at 0.2359 0.4555 0.9472; neighbours 1 C at 1.09 Å
H ×1 at 0.8966 0.4664 0.1237; neighbours 1 C at 1.08 Å
H ×1 at 0.9242 0.6686 0.6396; neighbours 1 C at 1.09 Å
H ×1 at 0.1112 0.5947 0.9404; neighbours 1 C at 1.10 Å
H ×1 at 0.6337 0.1835 0.0195; neighbours 1 N at 1.01 Å
H ×1 at 0.7385 0.6005 0.4780; neighbours 1 C at 1.09 Å
H ×1 at 0.9676 0.7134 0.4572; neighbours 1 C at 1.09 Å
C ×1 at 0.2259 0.4904 0.7148; neighbours 2 H at 1.08 Å, 1 C at 1.49 Å
C ×1 at 0.2335 0.5625 0.9042; neighbours 3 H at 1.09 Å, 1 C at 1.49 Å
C ×1 at 0.3193 0.5278 0.3035; neighbours 1 H at 1.10 Å, 2 O at 1.23–1.28 Å
C ×1 at 0.7414 0.0721 0.2623; neighbours 1 H at 1.10 Å, 2 O at 1.23–1.28 Å
C ×1 at 0.2203 0.9613 0.2688; neighbours 1 H at 1.09 Å, 2 O at 1.24–1.27 Å
C ×1 at 0.7853 0.0097 0.7092; neighbours 1 H at 1.10 Å, 2 O at 1.23–1.29 Å
C ×1 at 0.2839 0.9675 0.7347; neighbours 1 H at 1.10 Å, 2 O at 1.23–1.29 Å
C ×1 at 0.6242 0.3500 0.6853; neighbours 1 H at 1.09 Å, 2 O at 1.22–1.31 Å
C ×1 at 0.7683 0.4607 0.0727; neighbours 1 H at 1.08 Å, 2 N at 1.37–1.45 Å
C ×1 at 0.8795 0.6138 0.5020; neighbours 4 H at 1.09 Å
N ×1 at 0.6130 0.2988 0.0193; neighbours 2 H at 1.01 Å, 1 C at 1.37 Å
N ×1 at 0.7394 0.6410 0.1393; neighbours 3 H at 1.02–1.05 Å, 1 C at 1.45 Å
O ×1 at 0.2991 0.3641 0.1981; neighbours 1 C at 1.23 Å, 1 Na at 2.31 Å
O ×1 at 0.7828 0.0802 0.1274; neighbours 1 C at 1.23 Å, 1 Na at 2.31 Å
O ×1 at 0.4699 0.6734 0.3495; neighbours 1 C at 1.28 Å, 1 Al at 1.88 Å
O ×1 at 0.5851 0.9672 0.2738; neighbours 1 C at 1.28 Å, 1 Al at 1.88 Å
O ×1 at 0.0642 0.9259 0.2019; neighbours 1 C at 1.24 Å, 1 Na at 2.36 Å
O ×1 at 0.2572 0.8760 0.3510; neighbours 1 C at 1.27 Å, 1 Al at 1.88 Å
O ×1 at 0.7269 0.0200 0.5747; neighbours 1 C at 1.29 Å, 1 Al at 1.85 Å
O ×1 at 0.9404 0.1043 0.7924; neighbours 1 C at 1.23 Å, 1 Na at 2.31 Å
O ×1 at 0.3921 0.8967 0.6438; neighbours 1 C at 1.29 Å, 1 Al at 1.85 Å
O ×1 at 0.5065 0.2090 0.5726; neighbours 1 C at 1.22 Å, 1 Al at 2.04 Å
O ×1 at 0.2420 0.9480 0.8646; neighbours 1 C at 1.23 Å, 1 Na at 2.30 Å
O ×1 at 0.6022 0.5135 0.7674; neighbours 1 H at 0.99 Å, 1 C at 1.31 Å
Volume 473.2 Å³ per formula unit, formation energy -0.748 eV/atom

### Na3La9B8O27
Space group P-62m (No. 189), 47 atoms in the conventional cell
Cell: a = 8.853 Å, c = 8.670 Å
Na ×3 at 0.6663 0.0000 0.0000; neighbours 6 O at 2.42–2.65 Å
La ×6 at 0.3484 0.0000 0.7669; neighbours 9 O at 2.45–2.68 Å
La ×3 at 0.7171 0.0000 0.5000; neighbours 8 O at 2.40–2.74 Å
B ×4 at 0.6667 0.3333 0.6776; neighbours 3 O at 1.37 Å
B ×2 at 0.3333 0.6667 0.0000; neighbours 3 O at 1.39 Å
B ×2 at 0.0000 0.0000 0.7910; neighbours 3 O at 1.38 Å
O ×12 at 0.4877 0.8208 0.6838; neighbours 1 B at 1.37 Å, 3 La at 2.44–2.65 Å
O ×3 at 0.0000 0.2577 0.5000; neighbours 4 La at 2.40–2.45 Å
O ×6 at 0.1559 0.1559 0.2117; neighbours 1 B at 1.38 Å, 1 Na at 2.42 Å, 3 La at 2.68–2.74 Å
O ×6 at 0.5042 0.1828 0.0000; neighbours 1 B at 1.39 Å, 2 Na at 2.47–2.65 Å, 2 La at 2.52 Å
Volume 588.4 Å³ per formula unit, formation energy -3.305 eV/atom

### PNO
Space group P1 (No. 1), 24 atoms in the conventional cell
Cell: a = 4.448 Å, b = 6.981 Å, c = 9.400 Å, α = 90.89 °, β = 90.08 °, γ = 90.71 °
P ×1 at 0.9954 0.9913 0.0021; neighbours 2 N at 1.56 Å, 2 O at 1.58 Å
P ×1 at 0.9952 0.7588 0.7503; neighbours 2 N at 1.55–1.57 Å, 2 O at 1.58 Å
P ×1 at 0.0051 0.9883 0.5026; neighbours 1 N at 1.54 Å, 3 O at 1.56 Å
P ×1 at 0.0255 0.7528 0.2489; neighbours 2 N at 1.55 Å, 2 O at 1.57–1.64 Å
P ×1 at 0.4954 0.4824 0.7486; neighbours 2 N at 1.55 Å, 2 O at 1.59 Å
P ×1 at 0.4932 0.4963 0.2567; neighbours 3 N at 1.58 Å, 1 O at 1.62 Å
P ×1 at 0.5037 0.2624 0.4940; neighbours 2 N at 1.54–1.56 Å, 2 O at 1.61 Å
P ×1 at 0.4965 0.2681 0.0016; neighbours 2 N at 1.55–1.57 Å, 2 O at 1.59 Å
N ×1 at 0.8522 0.8723 0.8759; neighbours 2 P at 1.55–1.57 Å
N ×1 at 0.6443 0.3761 0.8738; neighbours 2 P at 1.55–1.57 Å
N ×1 at 0.6584 0.3655 0.3697; neighbours 2 P at 1.54–1.60 Å
N ×1 at 0.3501 0.3658 0.6224; neighbours 2 P at 1.56 Å
N ×1 at 0.3522 0.3815 0.1260; neighbours 2 P at 1.55–1.58 Å
N ×1 at 0.2614 0.6356 0.3309; neighbours 2 P at 1.55–1.58 Å
N ×1 at 0.1403 0.8692 0.6224; neighbours 2 P at 1.54–1.57 Å
N ×1 at 0.1417 0.8887 0.1301; neighbours 2 P at 1.56 Å
O ×1 at 0.8599 0.8807 0.3727; neighbours 2 P at 1.56–1.64 Å
O ×1 at 0.7453 0.1170 0.5590; neighbours 2 P at 1.56–1.61 Å
O ×1 at 0.7447 0.1291 0.0628; neighbours 2 P at 1.58 Å
O ×1 at 0.7440 0.6218 0.6831; neighbours 2 P at 1.59 Å
O ×1 at 0.7540 0.6309 0.1890; neighbours 2 P at 1.57–1.62 Å
O ×1 at 0.2453 0.6220 0.8105; neighbours 2 P at 1.58 Å
O ×1 at 0.2450 0.1277 0.9354; neighbours 2 P at 1.59 Å
O ×1 at 0.2512 0.1158 0.4314; neighbours 2 P at 1.56–1.61 Å
Volume 36.5 Å³ per formula unit, formation energy -1.267 eV/atom

### BeH24C8S4Cl2O4
Space group Pbca (No. 61), 344 atoms in the conventional cell
Cell: a = 9.525 Å, b = 18.628 Å, c = 21.037 Å
Be ×8 at 0.7605 0.6332 0.6307; neighbours 4 O at 1.61 Å
H ×8 at 0.0817 0.5515 0.5585; neighbours 1 C at 1.09 Å
H ×8 at 0.1381 0.4692 0.5938; neighbours 1 C at 1.09 Å
H ×8 at 0.9753 0.4710 0.5502; neighbours 1 C at 1.09 Å
H ×8 at 0.8475 0.4322 0.7149; neighbours 1 C at 1.09 Å
H ×8 at 0.8576 0.4080 0.6314; neighbours 1 C at 1.09 Å
H ×8 at 0.0115 0.4039 0.6818; neighbours 1 C at 1.09 Å
H ×8 at 0.0490 0.7063 0.7790; neighbours 1 C at 1.09 Å
H ×8 at 0.0787 0.7961 0.7522; neighbours 1 C at 1.09 Å
H ×8 at 0.9097 0.7720 0.7841; neighbours 1 C at 1.09 Å
H ×8 at 0.8213 0.8113 0.6128; neighbours 1 C at 1.09 Å
H ×8 at 0.7916 0.8274 0.6970; neighbours 1 C at 1.09 Å
H ×8 at 0.9521 0.8552 0.6602; neighbours 1 C at 1.09 Å
H ×8 at 0.0051 0.6765 0.4651; neighbours 1 C at 1.09 Å
H ×8 at 0.8747 0.6806 0.4033; neighbours 1 C at 1.09 Å
H ×8 at 0.8831 0.7515 0.4616; neighbours 1 C at 1.09 Å
H ×8 at 0.5335 0.6659 0.4986; neighbours 1 C at 1.09 Å
H ×8 at 0.6345 0.7461 0.4805; neighbours 1 C at 1.09 Å
H ×8 at 0.6155 0.6755 0.4225; neighbours 1 C at 1.09 Å
H ×8 at 0.5999 0.4888 0.5673; neighbours 1 C at 1.09 Å
H ×8 at 0.4308 0.4606 0.5947; neighbours 1 C at 1.09 Å
H ×8 at 0.4443 0.5417 0.5485; neighbours 1 C at 1.09 Å
H ×8 at 0.3381 0.6181 0.7074; neighbours 1 C at 1.09 Å
H ×8 at 0.3043 0.6089 0.6230; neighbours 1 C at 1.09 Å
H ×8 at 0.2828 0.5333 0.6762; neighbours 1 C at 1.09 Å
C ×8 at 0.0471 0.5014 0.5804; neighbours 3 H at 1.09 Å, 1 S at 1.77 Å
C ×8 at 0.9122 0.4311 0.6722; neighbours 3 H at 1.09 Å, 1 S at 1.77 Å
C ×8 at 0.0011 0.7534 0.7575; neighbours 3 H at 1.09 Å, 1 S at 1.77 Å
C ×8 at 0.8680 0.8154 0.6599; neighbours 3 H at 1.09 Å, 1 S at 1.77 Å
C ×8 at 0.8998 0.6945 0.4525; neighbours 3 H at 1.09 Å, 1 S at 1.77 Å
C ×8 at 0.6225 0.6885 0.4730; neighbours 3 H at 1.09 Å, 1 S at 1.77 Å
C ×8 at 0.4965 0.5067 0.5828; neighbours 3 H at 1.09 Å, 1 S at 1.78 Å
C ×8 at 0.3411 0.5826 0.6663; neighbours 3 H at 1.09 Å, 1 S at 1.78 Å
S ×8 at 0.9559 0.5202 0.6517; neighbours 1 O at 1.54 Å, 2 C at 1.77 Å
S ×8 at 0.9481 0.7322 0.6790; neighbours 1 O at 1.55 Å, 2 C at 1.77 Å
S ×8 at 0.7784 0.6463 0.4997; neighbours 1 O at 1.54 Å, 2 C at 1.77 Å
S ×8 at 0.5179 0.5553 0.6548; neighbours 1 O at 1.55 Å, 2 C at 1.78 Å
Cl ×8 at 0.2776 0.3867 0.6781
Cl ×8 at 0.2492 0.6251 0.4939
O ×8 at 0.8140 0.5509 0.6298; neighbours 1 S at 1.54 Å, 1 Be at 1.62 Å
O ×8 at 0.8246 0.6794 0.6895; neighbours 1 S at 1.55 Å, 1 Be at 1.63 Å
O ×8 at 0.8041 0.6763 0.5671; neighbours 1 S at 1.54 Å, 1 Be at 1.61 Å
O ×8 at 0.5905 0.6262 0.6355; neighbours 1 S at 1.55 Å, 1 Be at 1.63 Å
Volume 466.6 Å³ per formula unit, formation energy -0.445 eV/atom

### UN2
Space group Fm-3m (No. 225), 12 atoms in the conventional cell
Cell: a = 5.243 Å
U ×4 at 0.5000 0.0000 0.5000; neighbours 8 N at 2.27 Å
N ×8 at 0.2500 0.7500 0.7500; neighbours 4 U at 2.27 Å
Volume 36.0 Å³ per formula unit, formation energy -1.375 eV/atom